# Mixtures of solids and their lowest-energy products at 0 K (computed)

UTe3 + WTe2: no products of lower energy found
MnO + P2O5 -> MnP2O6   -2.41 ± 0.15 eV
SnSe + W: no products of lower energy found
5 Cs2Se + 6 PtSe2 -> 3 Cs2Se3 + 2 Cs2Pt3Se4   -2.59 ± 1 eV
ZrO2 + Ac2O3: no products of lower energy found
3 PdF2 + 2 Mn -> 3 Pd + 2 MnF3   -10.48 ± 0.2 eV
GaCl3 + Nd -> Ga + NdCl3   -5.34 ± 0.1 eV
Nd2O3 + Er2O3: no products of lower energy found
3 PdO + 2 Tm -> 3 Pd + Tm2O3   -16.19 ± 0.16 eV
4 CrTe3 + 12 Ni -> Cr + Cr3Te4 + 4 Ni3Te2   -4.02 ± 1.1 eV

WO3 + In2O3: no products of lower energy found
Nd2Te3 + EuTe: no products of lower energy found
DyCl3 + Al: no products of lower energy found
2 PbO + Hf ⟶ 2 Pb + HfO2   −687 ± 10 kJ/mol
Ir2S3 + Y2S3: no products of lower energy found
6 PrI3 + Tb ⟶ 3 Pr2I5 + TbI3   −251 ± 50 kJ/mol
TiF4 + LaF3: no products of lower energy found
RuS2 + HfS2: no products of lower energy found
GeI4 + SnI2: no products of lower energy found
RuO2 + Re2O7: no products of lower energy found